Crystal structure (computed, ±0.05 eV/atom)

Rb2Ba6HSb5O
Space group I4/mcm (No. 140), 60 atoms in the conventional cell
Cell: a = 8.770 Å, c = 27.900 Å
Rb ×8 at 0.6673 0.1673 0.5000
Ba ×16 at 0.6584 0.1584 0.3064
Ba ×8 at 0.0000 0.0000 0.4069
Sb ×16 at 0.1170 0.6170 0.3975
Sb ×4 at 0.0000 0.0000 0.2500
H ×4 at 0.5000 0.5000 0.0000
O ×4 at 0.5000 0.0000 0.2500
Volume 536.4 Å³ per formula unit, formation energy -1.260 eV/atom